Relaxed crystal structure (calculated, ±0.03 eV per atom)

LiBa3Ti5Nb3O21
Space group P1 (No. 1), 66 atoms in the conventional cell
Cell: a = 9.045 Å, b = 9.067 Å, c = 11.569 Å, α = 89.86 °, β = 89.85 °, γ = 60.20 °
Ba: neighbours 12 to 13 O at 2.69–3.56 Å
Li: neighbours 3 to 5 O at 1.83–2.48 Å
Ti: neighbours 6 O at 1.82–2.18 Å
Nb: neighbours 6 O at 1.86–2.16 Å
O: neighbours 0 to 3 Ti at 1.82–2.18 Å, 1 to 3 Ba at 2.69–3.56 Å, 0 to 2 Nb at 1.86–2.16 Å, 0 to 1 Li at 1.83–2.48 Å
Volume 411.7 Å³ per formula unit, formation energy -106.07 eV per formula unit